Relaxed crystal structures (calculated, ±0.05 eV/atom)

Ca2MgPd2
Space group Immm (No. 71), 10 atoms in the conventional cell
Cell: a = 4.274 Å, b = 5.895 Å, c = 8.903 Å
Ca ×4 at 0.5000 0.0000 0.6992; neighbours 6 Pd at 3.09–3.11 Å, 4 Mg at 3.43 Å, 7 Ca at 3.55–4.27 Å
Mg ×2 at 0.5000 0.5000 0.5000; neighbours 4 Pd at 2.64 Å, 8 Ca at 3.43 Å
Pd ×4 at 0.0000 0.2374 0.5000; neighbours 2 Mg at 2.64 Å, 2 Pd at 2.80–3.10 Å, 6 Ca at 3.09–3.11 Å
Volume 112.2 Å³ per formula unit, formation energy -0.625 eV/atom

CaMgPd
Space group Pnma (No. 62), 12 atoms in the conventional cell
Cell: a = 7.309 Å, b = 4.301 Å, c = 8.449 Å
Ca ×4 at 0.5289 0.7500 0.6760; neighbours 5 Pd at 3.10–3.11 Å, 6 Mg at 3.32–3.48 Å, 6 Ca at 3.70–4.30 Å
Mg ×4 at 0.6403 0.7500 0.0624; neighbours 4 Pd at 2.73–2.83 Å, 2 Mg at 3.15 Å, 6 Ca at 3.32–3.48 Å
Pd ×4 at 0.7732 0.7500 0.3766; neighbours 4 Mg at 2.73–2.83 Å, 5 Ca at 3.10–3.11 Å
Volume 66.4 Å³ per formula unit, formation energy -0.575 eV/atom

CaMg2Pm
Space group Fm-3m (No. 225), 16 atoms in the conventional cell
Cell: a = 7.784 Å
Ca ×4 at 0.0000 0.5000 0.0000; neighbours 8 Mg at 3.37 Å, 6 Pm at 3.89 Å
Pm ×4 at 0.0000 0.0000 0.0000; neighbours 8 Mg at 3.37 Å, 6 Ca at 3.89 Å
Mg ×8 at 0.2500 0.7500 0.7500; neighbours 4 Ca at 3.37 Å, 4 Pm at 3.37 Å
Volume 117.9 Å³ per formula unit, formation energy -0.077 eV/atom

Ca2MgPt2
Space group Immm (No. 71), 10 atoms in the conventional cell
Cell: a = 4.283 Å, b = 5.787 Å, c = 8.775 Å
Ca ×4 at 0.0000 0.5000 0.1995; neighbours 6 Pt at 3.05–3.08 Å, 4 Mg at 3.38 Å, 7 Ca at 3.50–4.28 Å
Mg ×2 at 0.0000 0.0000 0.0000; neighbours 4 Pt at 2.64 Å, 8 Ca at 3.38 Å
Pt ×4 at 0.5000 0.7341 0.0000; neighbours 2 Mg at 2.64 Å, 2 Pt at 2.71–3.08 Å, 6 Ca at 3.05–3.08 Å
Volume 108.7 Å³ per formula unit, formation energy -0.782 eV/atom

RbCaMg14
Space group P-6m2 (No. 187), 16 atoms in the conventional cell
Cell: a = 6.737 Å, c = 10.624 Å
Rb ×1 at 0.0000 0.0000 0.5000; neighbours 12 Mg at 3.37–3.42 Å
Ca ×1 at 0.0000 0.0000 0.0000; neighbours 12 Mg at 3.30–3.37 Å
Mg ×3 at 0.0041 0.5021 0.0000; neighbours 10 Mg at 3.19–3.41 Å, 2 Ca at 3.37 Å
Mg ×3 at 0.0099 0.5050 0.5000; neighbours 10 Mg at 3.27–3.47 Å, 2 Rb at 3.37 Å
Mg ×6 at 0.1762 0.8238 0.2430; neighbours 8 Mg at 3.18–3.37 Å, 1 Ca at 3.30 Å, 1 Rb at 3.42 Å
Mg ×2 at 0.6667 0.3333 0.2525; neighbours 12 Mg at 3.30–3.37 Å
Volume 417.6 Å³ per formula unit, formation energy 0.130 eV/atom

RbCaMg6
Space group Pm (No. 6), 8 atoms in the conventional cell
Cell: a = 6.131 Å, b = 4.997 Å, c = 8.063 Å, β = 92.11 °
Rb ×1 at 0.8293 0.0000 0.4622; neighbours 14 Mg at 3.57–4.40 Å, 2 Ca at 3.99–4.32 Å, 2 Rb at 5.00 Å
Ca ×1 at 0.3104 0.0000 0.8096; neighbours 11 Mg at 3.40–3.85 Å, 2 Rb at 3.99–4.32 Å
Mg ×1 at 0.3154 0.0000 0.2315; neighbours 7 Mg at 3.06–3.52 Å, 1 Ca at 3.40 Å, 2 Rb at 3.57–3.60 Å
Mg ×1 at 0.8123 0.0000 0.0071; neighbours 7 Mg at 3.04–3.52 Å, 2 Ca at 3.41–3.50 Å, 2 Rb at 3.67–4.40 Å
Mg ×1 at 0.0745 0.5000 0.0964; neighbours 8 Mg at 3.00–3.50 Å, 2 Ca at 3.73 Å, 2 Rb at 4.19 Å
Mg ×1 at 0.7536 0.5000 0.7816; neighbours 5 Mg at 3.04–3.40 Å, 2 Rb at 3.63 Å, 2 Ca at 3.70 Å
Mg ×1 at 0.3415 0.5000 0.4870; neighbours 5 Mg at 3.24–3.50 Å, 2 Ca at 3.62 Å, 4 Rb at 3.91–4.01 Å
Mg ×1 at 0.5631 0.5000 0.1246; neighbours 8 Mg at 3.00–3.27 Å, 2 Ca at 3.85 Å, 2 Rb at 4.00 Å
Volume 246.9 Å³ per formula unit, formation energy 0.111 eV/atom